## Crystal structure (calculated, ±0.03 eV/atom)

### Ba2As2O7
Space group P-1 (No. 2), 44 atoms in the conventional cell
Cell: a = 7.354 Å, b = 7.372 Å, c = 13.304 Å, α = 86.49 °, β = 82.76 °, γ = 89.77 °
Ba ×2 at 0.8754 0.3499 0.6388
Ba ×2 at 0.2625 0.7634 0.6539
Ba ×2 at 0.7134 0.6711 0.1401
Ba ×2 at 0.6660 0.9140 0.8431
As ×2 at 0.5991 0.7680 0.3962
As ×2 at 0.7979 0.8169 0.5894
As ×2 at 0.8009 0.4279 0.8919
As ×2 at 0.1930 0.8408 0.9145
O ×2 at 0.9778 0.4918 0.8063
O ×2 at 0.8702 0.9920 0.6461
O ×2 at 0.7445 0.6075 0.3539
O ×2 at 0.7136 0.9017 0.4768
O ×2 at 0.6805 0.0006 0.0418
O ×2 at 0.6959 0.5968 0.9508
O ×2 at 0.3343 0.7013 0.8474
O ×2 at 0.6360 0.6972 0.6631
O ×2 at 0.4053 0.6980 0.4630
O ×2 at 0.5754 0.9181 0.2993
O ×2 at 0.9750 0.6833 0.5520
O ×2 at 0.0324 0.9284 0.8501
O ×2 at 0.9153 0.2932 0.9798
O ×2 at 0.6637 0.2913 0.8389
Volume 178.5 Å³ per formula unit, formation energy -2.419 eV/atom